Crystal structure (calculated, machine-learned potential, ±0.03 eV per atom)

### Ni9Fe6S20
Space group P1 (No. 1), 70 atoms in the conventional cell
Cell: a = 6.597 Å, b = 6.689 Å, c = 27.332 Å, α = 96.35 °, β = 90.32 °, γ = 119.34 °
Fe: neighbours 4 to 6 S at 2.17–2.35 Å
Ni: neighbours 4 to 6 S at 2.13–2.31 Å
S: neighbours 1 to 3 Ni at 2.13–2.31 Å, 1 to 3 Fe at 2.17–2.35 Å
Volume 521.3 Å³ per formula unit, formation energy -16.80 eV per formula unit